# Relaxed crystal structures (computed, machine-learned potential, ±0.03 eV/atom)

### Na3Ce4Ti2Si2O24
Space group P1 (No. 1), 35 atoms in the conventional cell
Cell: a = 4.920 Å, b = 7.353 Å, c = 13.444 Å, α = 80.94 °, β = 79.95 °, γ = 71.28 °
Na ×1; neighbours 9 O at 2.32–3.02 Å
Na ×1; neighbours 6 O at 2.36–2.46 Å
Na ×1; neighbours 7 O at 2.22–2.96 Å
Ce ×1; neighbours 11 O at 1.99–3.25 Å
Ce ×1; neighbours 11 O at 1.87–3.31 Å
Ce ×1; neighbours 10 O at 2.04–2.95 Å
Ce ×1; neighbours 9 O at 2.01–2.97 Å
Ti ×1; neighbours 6 O at 1.88–2.03 Å, 1 Ti at 2.88 Å
Ti ×1; neighbours 6 O at 1.89–2.01 Å, 1 Ti at 2.88 Å
Si ×1; neighbours 4 O at 1.60–1.65 Å
Si ×1; neighbours 4 O at 1.61–1.63 Å
O ×1; neighbours 1 O at 1.32 Å, 2 Na at 2.29–2.92 Å, 1 Ce at 2.43 Å
O ×1; neighbours 1 Si at 1.60 Å, 1 Na at 2.36 Å, 2 Ce at 2.59–2.77 Å
O ×1; neighbours 3 Ce at 2.04–2.95 Å
O ×1; neighbours 1 O at 1.21 Å, 1 Na at 2.96 Å
O ×1; neighbours 1 O at 1.34 Å, 3 Ce at 2.41–2.68 Å, 1 Na at 2.72 Å
O ×1; neighbours 2 Ti at 1.93–1.96 Å, 2 Ce at 2.36–2.68 Å
O ×1; neighbours 1 O at 1.34 Å, 1 Na at 2.50 Å, 3 Ce at 2.50–3.31 Å
O ×1; neighbours 1 Si at 1.65 Å, 1 Ti at 2.03 Å, 1 Ce at 2.38 Å, 1 Na at 2.43 Å
O ×1; neighbours 1 O at 1.32 Å, 3 Na at 2.22–3.02 Å, 1 Ce at 2.41 Å
O ×1; neighbours 2 Ti at 1.89–1.92 Å, 2 Ce at 2.40–3.25 Å
O ×1; neighbours 1 Si at 1.61 Å, 1 Na at 2.38 Å, 2 Ce at 2.46–2.56 Å
O ×1; neighbours 2 Ti at 1.88–1.94 Å, 2 Ce at 2.55–3.31 Å
O ×1; neighbours 3 Ce at 2.01–2.85 Å
O ×1; neighbours 3 Ce at 1.99–3.24 Å
O ×1; neighbours 1 Si at 1.63 Å, 1 Ti at 1.95 Å, 1 Na at 2.46 Å, 1 Ce at 2.70 Å
O ×1; neighbours 1 O at 1.32 Å, 1 Ce at 2.42 Å, 2 Na at 2.45–2.94 Å
O ×1; neighbours 2 Ti at 1.96 Å, 2 Ce at 2.24–2.95 Å
O ×1; neighbours 1 Si at 1.62 Å, 1 Na at 2.32 Å, 2 Ce at 2.33–2.46 Å
O ×1; neighbours 1 Si at 1.63 Å, 1 Ti at 1.95 Å, 1 Na at 2.40 Å, 1 Ce at 2.55 Å
O ×1; neighbours 1 Ce at 1.87 Å, 2 Na at 2.41–2.87 Å
O ×1; neighbours 1 Si at 1.65 Å, 1 Ti at 2.01 Å, 1 Na at 2.43 Å, 1 Ce at 2.44 Å
O ×1; neighbours 1 O at 1.21 Å, 1 Ce at 2.97 Å
O ×1; neighbours 1 O at 1.32 Å, 2 Na at 2.38 Å, 1 Ce at 2.48 Å
O ×1; neighbours 1 Si at 1.63 Å, 1 Na at 2.23 Å, 2 Ce at 2.52–2.58 Å
Volume 450.9 Å³ per formula unit, formation energy -2.530 eV/atom

### NaSrCeWO6
Space group F-43m (No. 216), 40 atoms in the conventional cell
Cell: a = 8.409 Å
Na ×4; neighbours 12 O at 2.98 Å
Sr ×4; neighbours 12 O at 2.98 Å
Ce ×4; neighbours 6 O at 2.29 Å
W ×4; neighbours 6 O at 1.91 Å
O ×24; neighbours 1 W at 1.91 Å, 1 Ce at 2.29 Å, 2 Sr at 2.98 Å, 2 Na at 2.98 Å
Volume 148.6 Å³ per formula unit, formation energy -2.783 eV/atom
Same arrangement of atoms: KCaTbNbO6, KNdHfTiO6, BaSrTbBiO6, BaSrTbSnO6